## Mixtures of solids and their lowest-energy products at 0 K (computed)

Tm2O3 + In: no products of lower energy found

TaI5 + 5 K = Ta + 5 KI
Formation energies (kcal/mol): TaI5 -70.1; K 0.0; Ta 0.0; KI -78.6.
ΔE = 1×(0.0) + 5×(-78.6) − 1×(-70.1) − 5×(0.0) ≈ -323 ± 5 kcal/mol

SbF5 + SnF4: no products of lower energy found

Sc2S3 + Pb: no products of lower energy found

---

## Tm2O3 polymorphs (±0.8 kcal/mol)

1) C2/m, 65.5 Å³ per formula unit, energy above the lowest 4.6 kcal/mol
   Tm: 7 O at 2.20–2.49 Å
   Tm: 7 O at 2.20–2.67 Å
   Tm: 7 O at 2.15–3.15 Å
   O: 5 Tm at 2.21–2.43 Å
   O: 5 Tm at 2.20–3.15 Å
   O: 4 Tm at 2.17–2.38 Å
   O: 4 Tm at 2.15–2.21 Å
   O: 6 Tm at 2.42–2.67 Å

2) Ia-3, 71.3 Å³ per formula unit, energy above the lowest 0.0 kcal/mol
   Tm: 6 O at 2.25 Å
   Tm: 6 O at 2.21–2.30 Å
   O: 4 Tm at 2.21–2.30 Å

3) P-3m1, 64.3 Å³ per formula unit, energy above the lowest 8.1 kcal/mol
   Tm: 7 O at 2.16–2.52 Å
   O: 4 Tm at 2.16–2.29 Å
   O: 6 Tm at 2.52 Å

---

## MgPb2TmSbO6 polymorphs (±7 kJ/mol)

1) R3, 180.7 Å³ per formula unit, relative energy 22.0 kJ/mol; a = 5.496 Å, c = 20.721 Å
   Tm: 6 O at 2.18–2.28 Å
   Mg: 6 O at 2.12–2.17 Å
   Sb: 3 O at 1.94 Å
   Pb: 3 O at 2.21–2.28 Å
   O: 0 to 1 Sb at 1.94 Å, 1 Mg at 2.12–2.17 Å, 1 Tm at 2.18–2.28 Å, 0 to 2 Pb at 2.21–2.28 Å

2) P1, 192.1 Å³ per formula unit, relative energy 0.0 kJ/mol; a = 5.621 Å, b = 5.847 Å, c = 6.846 Å, α = 75.1 °, β = 74.3 °, γ = 63.9 °
   Tm: 6 O at 2.16–2.41 Å
   Mg: 4 O at 1.94–2.00 Å
   Sb: 3 O at 1.94–1.95 Å
   Pb: 4 O at 2.19–2.97 Å
   O: 0 to 1 Mg at 1.94–2.00 Å, 0 to 2 Pb at 2.19–2.97 Å, 1 Tm at 2.16–2.41 Å, 0 to 1 Sb at 1.94–1.95 Å

---

## Relaxed crystal structures (±0.05 eV per atom)

Tm3Pb
Space group Pm-3m (No. 221), 4 atoms in the conventional cell
Cell: a = 4.740 Å
Tm ×3 at 0.5000 0.0000 0.0000; neighbours 14 Tm at 3.35–4.74 Å, 4 Pb at 3.35 Å
Pb ×1 at 0.5000 0.5000 0.5000; neighbours 12 Tm at 3.35 Å
Volume 106.5 Å³ per formula unit, formation energy -1.46 eV per formula unit

Sr5La3Mn8O20F4
Space group Cm (No. 8), 80 atoms in the conventional cell
Cell: a = 7.819 Å, b = 7.771 Å, c = 15.510 Å, β = 90.26 °
Sr ×2 at 0.4982 0.0000 0.8765; neighbours 9 O at 2.47–2.86 Å, 3 F at 3.03–3.18 Å
Sr ×2 at 0.4967 0.0000 0.3794; neighbours 1 F at 2.50 Å, 11 O at 2.61–3.01 Å
Sr ×2 at 0.0020 0.0000 0.6162; neighbours 2 F at 2.49 Å, 10 O at 2.53–3.21 Å
Sr ×2 at 0.4970 0.5000 0.1266; neighbours 2 F at 2.50–3.07 Å, 10 O at 2.53–2.92 Å
Sr ×2 at 0.4985 0.5000 0.8816; neighbours 3 F at 2.48–2.66 Å, 9 O at 2.50–3.30 Å
La ×2 at 0.0075 0.0000 0.3795; neighbours 11 O at 2.51–3.17 Å, 1 F at 3.05 Å
La ×2 at 0.0075 0.5000 0.6185; neighbours 10 O at 2.43–2.90 Å, 2 F at 3.22 Å
La ×2 at 0.0080 0.5000 0.1205; neighbours 10 O at 2.46–3.08 Å, 2 F at 2.59–2.80 Å
Mn ×4 at 0.2495 0.7388 0.9990; neighbours 5 O at 1.87–1.99 Å, 1 F at 2.05 Å
Mn ×4 at 0.2503 0.2495 0.7502; neighbours 4 O at 1.93–2.00 Å, 2 F at 2.03 Å
Mn ×4 at 0.2528 0.2385 0.2501; neighbours 5 O at 1.90–2.00 Å, 1 F at 2.07 Å
Mn ×4 at 0.2522 0.2501 0.4995; neighbours 6 O at 1.95–1.97 Å
O ×4 at 0.2473 0.7344 0.6263; neighbours 2 Mn at 1.93–1.97 Å, 2 La at 2.62–2.90 Å, 2 Sr at 2.70–2.82 Å
O ×4 at 0.2444 0.7284 0.1257; neighbours 2 Mn at 1.95–1.97 Å, 2 La at 2.56–2.95 Å, 2 Sr at 2.66–2.86 Å
O ×4 at 0.0020 0.2691 0.5017; neighbours 2 Mn at 1.96 Å, 2 La at 2.55–2.82 Å, 2 Sr at 2.61–2.74 Å
O ×4 at 0.9990 0.2054 0.2535; neighbours 2 Mn at 1.97–2.00 Å, 2 La at 2.52–3.08 Å, 2 Sr at 2.53–3.01 Å
O ×4 at 0.9965 0.2807 0.0037; neighbours 2 Mn at 1.96–1.99 Å, 1 La at 2.49 Å, 3 Sr at 2.61–2.90 Å
O ×2 at 0.2719 0.5000 0.9949; neighbours 2 Mn at 1.87 Å, 3 Sr at 2.50–2.81 Å, 1 La at 2.84 Å
O ×2 at 0.1933 0.5000 0.7521; neighbours 2 Mn at 2.00 Å, 3 Sr at 2.47–3.21 Å, 1 La at 2.53 Å
O ×2 at 0.2742 0.5000 0.4902; neighbours 2 Mn at 1.95 Å, 2 La at 2.51–2.89 Å, 2 Sr at 2.64–2.76 Å
O ×4 at 0.2478 0.2316 0.8744; neighbours 2 Mn at 1.93 Å, 4 Sr at 2.66–2.86 Å
O ×4 at 0.2485 0.2343 0.3741; neighbours 2 Mn at 1.92–1.95 Å, 2 La at 2.62–2.89 Å, 2 Sr at 2.66–2.85 Å
O ×2 at 0.3098 0.0000 0.7386; neighbours 2 Mn at 2.00 Å, 1 La at 2.43 Å, 3 Sr at 2.59–3.30 Å
O ×2 at 0.2339 0.0000 0.5032; neighbours 2 Mn at 1.95 Å, 2 Sr at 2.53–2.82 Å, 2 La at 2.61–2.78 Å
O ×2 at 0.2988 0.0000 0.2381; neighbours 2 Mn at 1.90 Å, 2 La at 2.46–3.17 Å, 2 Sr at 2.68–2.92 Å
F ×4 at 0.0001 0.1787 0.7495; neighbours 2 Mn at 2.03 Å, 3 Sr at 2.48–3.18 Å, 1 La at 3.22 Å
F ×2 at 0.2021 0.5000 0.2565; neighbours 2 Mn at 2.07 Å, 2 Sr at 2.50–3.07 Å, 2 La at 2.59–3.05 Å
F ×2 at 0.2203 0.0000 0.0120; neighbours 2 Mn at 2.05 Å, 3 Sr at 2.50–3.03 Å, 1 La at 2.80 Å
Volume 471.2 Å³ per formula unit, formation energy -115.07 eV per formula unit

MgTiW2O8
Space group P1 (No. 1), 12 atoms in the conventional cell
Cell: a = 4.941 Å, b = 5.126 Å, c = 5.992 Å, α = 104.75 °, β = 91.60 °, γ = 99.11 °
Mg ×1 at 0.6791 0.2290 0.7497; neighbours 4 O at 1.95–1.98 Å
Ti ×1 at 0.9919 0.0955 0.2217; neighbours 6 O at 1.82–2.08 Å
W ×1 at 0.6888 0.6113 0.3651; neighbours 6 O at 1.74–2.20 Å, 1 W at 2.64 Å
W ×1 at 0.2667 0.6094 0.0841; neighbours 6 O at 1.75–2.11 Å, 1 W at 2.64 Å
O ×1 at 0.6163 0.8315 0.6198; neighbours 1 W at 1.74 Å, 1 Mg at 1.96 Å
O ×1 at 0.8309 0.3349 0.4829; neighbours 1 Mg at 1.95 Å, 1 W at 1.95 Å, 1 Ti at 2.00 Å
O ×1 at 0.6226 0.8584 0.1560; neighbours 2 W at 1.97–2.05 Å, 1 Ti at 1.99 Å
O ×1 at 0.8699 0.3775 0.0618; neighbours 1 Mg at 1.98 Å, 1 Ti at 2.08 Å, 2 W at 2.11–2.20 Å
O ×1 at 0.1199 0.8832 0.9686; neighbours 1 Ti at 1.82 Å, 1 W at 1.94 Å
O ×1 at 0.3483 0.3866 0.8316; neighbours 1 W at 1.75 Å, 1 Mg at 1.96 Å
O ×1 at 0.3361 0.3574 0.2919; neighbours 1 Ti at 1.95 Å, 2 W at 1.97–2.07 Å
O ×1 at 0.0817 0.8239 0.3725; neighbours 1 Ti at 1.94 Å, 2 W at 2.06–2.11 Å
Volume 144.5 Å³ per formula unit, formation energy -30.00 eV per formula unit

Fe2P2O7
Space group P2_1/c (No. 14), 22 atoms in the conventional cell
Cell: a = 4.465 Å, b = 9.973 Å, c = 5.391 Å, β = 97.06 °
Fe ×4 at 0.1131 0.3444 0.9045; neighbours 6 O at 2.02–2.34 Å
P ×4 at 0.6456 0.3890 0.3468; neighbours 4 O at 1.52–1.57 Å
O ×4 at 0.8814 0.1805 0.0293; neighbours 1 P at 1.52 Å, 2 Fe at 2.09–2.17 Å
O ×2 at 0.5000 0.5000 0.5000; neighbours 2 P at 1.57 Å
O ×4 at 0.2095 0.5400 0.8584; neighbours 1 P at 1.52 Å, 2 Fe at 2.02–2.34 Å
O ×4 at 0.3882 0.2014 0.7417; neighbours 1 P at 1.52 Å, 2 Fe at 2.11–2.14 Å
Volume 119.1 Å³ per formula unit, formation energy -24.65 eV per formula unit

MoTeSe
Space group P3m1 (No. 156), 12 atoms in the conventional cell
Cell: a = 3.390 Å, c = 36.186 Å
Te ×1 at 0.3333 0.6667 0.3341; neighbours 3 Mo at 2.69 Å
Te ×1 at 0.3333 0.6667 0.7054; neighbours 3 Mo at 2.69 Å
Te ×1 at 0.3333 0.6667 0.2318; neighbours 3 Mo at 2.69 Å
Te ×1 at 0.3333 0.6667 0.6032; neighbours 3 Mo at 2.69 Å
Mo ×1 at 0.3333 0.6667 0.0971; neighbours 6 Se at 2.55 Å
Mo ×1 at 0.3333 0.6667 0.4686; neighbours 6 Se at 2.55 Å
Mo ×1 at 0.6667 0.3333 0.2829; neighbours 6 Te at 2.69 Å, 6 Mo at 3.39 Å
Mo ×1 at 0.6667 0.3333 0.6543; neighbours 6 Te at 2.69 Å, 6 Mo at 3.39 Å
Se ×1 at 0.6667 0.3333 0.0521; neighbours 3 Mo at 2.55 Å
Se ×1 at 0.6667 0.3333 0.4235; neighbours 3 Mo at 2.55 Å
Se ×1 at 0.6667 0.3333 0.1422; neighbours 3 Mo at 2.55 Å
Se ×1 at 0.6667 0.3333 0.5136; neighbours 3 Mo at 2.55 Å
Volume 90.0 Å³ per formula unit, formation energy -1.50 eV per formula unit

Ca4Mn5AlSi6O28
Space group P-1 (No. 2), 44 atoms in the conventional cell
Cell: a = 5.854 Å, b = 8.513 Å, c = 10.156 Å, α = 106.14 °, β = 90.84 °, γ = 90.54 °
Ca ×2 at 0.2418 0.7627 0.6839; neighbours 8 O at 2.19–3.09 Å
Ca ×2 at 0.2526 0.6636 0.3186; neighbours 7 O at 2.28–2.59 Å
Mn ×1 at 0.5000 0.0000 0.5000; neighbours 6 O at 1.85–2.25 Å
Mn ×1 at 0.0000 0.0000 0.5000; neighbours 6 O at 1.83–1.99 Å
Mn ×1 at 0.5000 0.5000 0.0000; neighbours 6 O at 1.84–1.97 Å
Mn ×1 at 0.0000 0.5000 0.0000; neighbours 6 O at 1.85–1.97 Å
Mn ×1 at 0.5000 0.0000 0.0000; neighbours 6 O at 1.81–1.94 Å
Al ×1 at 0.0000 0.0000 0.0000; neighbours 6 O at 1.80–1.94 Å
Si ×2 at 0.2499 0.2815 0.1818; neighbours 4 O at 1.58–1.67 Å
Si ×2 at 0.2408 0.1995 0.8084; neighbours 4 O at 1.62–1.66 Å
Si ×2 at 0.2539 0.3347 0.4914; neighbours 4 O at 1.56–1.69 Å
O ×2 at 0.4861 0.2278 0.4888; neighbours 1 Si at 1.64 Å, 1 Mn at 1.98 Å, 2 Ca at 2.40–2.43 Å
O ×2 at 0.9801 0.7774 0.5105; neighbours 1 Si at 1.66 Å, 1 Mn at 1.93 Å, 2 Ca at 2.35–2.52 Å
O ×2 at 0.2226 0.0626 0.6562; neighbours 1 Si at 1.66 Å, 2 Mn at 1.99–2.25 Å, 1 Ca at 2.65 Å
O ×2 at 0.4658 0.3172 0.8360; neighbours 1 Si at 1.62 Å, 1 Mn at 1.94 Å, 1 Ca at 2.33 Å
O ×2 at 0.9800 0.6841 0.1582; neighbours 1 Si at 1.62 Å, 1 Mn at 1.91 Å, 1 Ca at 2.31 Å
O ×2 at 0.2644 0.9072 0.0666; neighbours 1 Mn at 1.81 Å, 1 Al at 1.94 Å
O ×2 at 0.4810 0.1810 0.1555; neighbours 1 Si at 1.59 Å, 1 Mn at 1.88 Å, 1 Ca at 2.24 Å
O ×2 at 0.9757 0.8272 0.8501; neighbours 1 Si at 1.58 Å, 1 Al at 1.80 Å, 1 Ca at 2.27 Å
O ×2 at 0.2505 0.5954 0.9419; neighbours 2 Mn at 1.84 Å
O ×2 at 0.2464 0.3866 0.3427; neighbours 2 Si at 1.63–1.69 Å, 2 Ca at 2.44–3.09 Å
O ×2 at 0.2509 0.4952 0.6121; neighbours 1 Si at 1.56 Å, 1 Ca at 2.19 Å
O ×2 at 0.2509 0.4228 0.0964; neighbours 1 Si at 1.67 Å, 2 Mn at 1.97 Å, 1 Ca at 2.59 Å
O ×2 at 0.2487 0.0859 0.9160; neighbours 1 Si at 1.65 Å, 1 Al at 1.93 Å, 1 Mn at 1.94 Å, 1 Ca at 3.09 Å
O ×2 at 0.2440 0.9424 0.3876; neighbours 2 Mn at 1.83–1.85 Å, 1 Ca at 2.28 Å
Volume 486.1 Å³ per formula unit, formation energy -118.22 eV per formula unit

KF
Space group Pm-3m (No. 221), 2 atoms in the conventional cell
Cell: a = 3.159 Å
K ×1 at 0.5000 0.5000 0.5000; neighbours 8 F at 2.74 Å
F ×1 at 0.0000 0.0000 0.0000; neighbours 8 K at 2.74 Å
Volume 31.5 Å³ per formula unit, formation energy -5.76 eV per formula unit

Li6Mn3VP6O24
Space group P1 (No. 1), 80 atoms in the conventional cell
Cell: a = 8.407 Å, b = 8.542 Å, c = 12.096 Å, α = 89.33 °, β = 88.04 °, γ = 89.30 °
Li: neighbours 4 O at 1.88–2.13 Å
Mn: neighbours 6 O at 1.84–2.54 Å
V: neighbours 6 O at 1.90–2.16 Å
P: neighbours 4 O at 1.49–1.56 Å
O: neighbours 1 P at 1.49–1.56 Å, 0 to 1 Mn at 1.84–2.54 Å, 0 to 2 Li at 1.88–2.13 Å, 0 to 1 V at 1.90–2.16 Å
Volume 434.0 Å³ per formula unit, formation energy -100.93 eV per formula unit

---

## CuPbTmSe3 polymorphs (±0.9 kcal/mol)

a) Cmcm, 138.6 Å³ per formula unit, energy above the lowest 0.1 kcal/mol
   Tm: 6 Se at 2.80 Å
   Cu: 4 Se at 2.45–2.49 Å
   Pb: 8 Se at 3.09–3.58 Å
   Se: 1 Cu at 2.45 Å, 2 Tm at 2.82 Å, 3 Pb at 3.12–3.58 Å
   Se: 2 Cu at 2.49 Å, 2 Tm at 2.80 Å, 2 Pb at 3.09 Å
b) Pnma, 138.9 Å³ per formula unit, energy above the lowest 0.0 kcal/mol
   Tm: 6 Se at 2.80–2.84 Å
   Cu: 4 Se at 2.43–2.49 Å
   Pb: 7 Se at 3.09–3.25 Å
   Se: 1 Cu at 2.46 Å, 2 Tm at 2.84 Å, 3 Pb at 3.11–3.25 Å
   Se: 1 Cu at 2.43 Å, 2 Tm at 2.80 Å, 2 Pb at 3.15 Å
   Se: 2 Cu at 2.49 Å, 2 Tm at 2.81 Å, 2 Pb at 3.09 Å

---

## TmPdGe polymorphs (±1.9 kJ/mol)

a) Imm2, 55.3 Å³ per formula unit, energy above the lowest 0.0 kJ/mol
   Tm: 6 Ge at 2.94–3.20 Å, 6 Pd at 2.90–3.18 Å, 6 Tm at 3.45–4.33 Å
   Ge: 3 to 4 Pd at 2.51–2.84 Å, 6 Tm at 2.94–3.20 Å, 0 to 1 Ge at 2.69 Å
   Pd: 3 to 4 Ge at 2.51–2.84 Å, 6 Tm at 2.90–3.18 Å, 0 to 1 Pd at 2.97 Å
b) C2/m, 55.9 Å³ per formula unit, energy above the lowest 25.6 kJ/mol
   Tm: 6 Ge at 3.00–3.23 Å, 6 Pd at 3.00–3.16 Å, 6 Tm at 3.37–4.28 Å
   Ge: 3 Pd at 2.48–2.68 Å, 1 Ge at 2.55 Å, 6 Tm at 3.00–3.23 Å
   Pd: 3 Ge at 2.48–2.68 Å, 1 Pd at 2.79 Å, 6 Tm at 3.00–3.16 Å

---

## Relaxed crystal structure (±0.05 eV per atom)

TmPd2Cd
Space group Fm-3m (No. 225), 16 atoms in the conventional cell
Cell: a = 6.624 Å
Tm ×4; neighbours 8 Pd at 2.87 Å, 6 Cd at 3.31 Å, 12 Tm at 4.68 Å
Cd ×4; neighbours 8 Pd at 2.87 Å, 6 Tm at 3.31 Å
Pd ×8; neighbours 4 Cd at 2.87 Å, 4 Tm at 2.87 Å, 6 Pd at 3.31 Å
Volume 72.7 Å³ per formula unit, formation energy -3.26 eV per formula unit

---

## TmPdZn polymorphs (±7 meV/atom)

1) P-62m, 56.3 Å³ per formula unit, energy above the lowest 8 meV/atom
   Tm: 5 Pd at 2.89–2.91 Å, 6 Zn at 3.10–3.17 Å, 6 Tm at 3.77–3.79 Å
   Zn: 4 Pd at 2.62–2.73 Å, 6 Tm at 3.10–3.17 Å
   Pd: 6 Zn at 2.62 Å, 3 Tm at 2.91 Å
   Pd: 3 Zn at 2.73 Å, 6 Tm at 2.89 Å
2) Pnma, 56.1 Å³ per formula unit, energy above the lowest 0 meV/atom
   Tm: 6 Pd at 2.85–4.07 Å, 6 Zn at 3.10–3.50 Å, 6 Tm at 3.59–4.03 Å
   Zn: 4 Pd at 2.64–2.69 Å, 2 Zn at 2.92 Å, 6 Tm at 3.10–3.50 Å
   Pd: 4 Zn at 2.64–2.69 Å, 6 Tm at 2.85–4.07 Å